Crystal structure (computed, machine-learned potential, ±0.03 eV/atom)

### BaCaHfSnO6
Space group F-43m (No. 216), 40 atoms in the conventional cell
Cell: a = 8.168 Å
Ba ×4 at 0.2500 0.7500 0.2500
Ca ×4 at 0.2500 0.7500 0.7500
Hf ×4 at 0.0000 0.5000 0.5000
Sn ×4 at 0.5000 0.0000 0.0000
O ×24 at 0.7514 0.5000 0.0000
Volume 136.2 Å³ per formula unit, formation energy -3.096 eV/atom